## Crystal structures (calculated, ±0.03 eV/atom)

### Li4V3OF11
Space group P1 (No. 1), 38 atoms in the conventional cell
Cell: a = 5.029 Å, b = 5.364 Å, c = 15.911 Å, α = 81.29 °, β = 89.70 °, γ = 88.74 °
Li ×1 at 0.5060 0.1204 0.8946; neighbours 4 F at 1.89–2.07 Å, 1 O at 2.11 Å
Li ×1 at 0.3516 0.5333 0.4924; neighbours 4 F at 1.81–1.98 Å
Li ×1 at 0.5267 0.5656 0.7776; neighbours 5 F at 1.85–2.18 Å
Li ×1 at 0.9977 0.5727 0.8969; neighbours 3 F at 1.86–2.18 Å, 2 O at 1.97–2.43 Å
Li ×1 at 0.8591 0.9599 0.5043; neighbours 4 F at 1.84–2.07 Å
Li ×1 at 0.8030 0.1920 0.1756; neighbours 4 F at 1.82–1.96 Å
Li ×1 at 0.9886 0.0404 0.7811; neighbours 5 F at 1.82–2.33 Å
Li ×1 at 0.1780 0.6798 0.1551; neighbours 3 F at 1.81–1.96 Å, 1 O at 2.17 Å
V ×1 at 0.9977 0.6635 0.6672; neighbours 6 F at 1.99–2.12 Å
V ×1 at 0.4963 0.4951 0.0016; neighbours 2 O at 1.69–1.95 Å, 4 F at 1.85–2.03 Å
V ×1 at 0.4958 0.8324 0.3312; neighbours 6 F at 1.85–2.00 Å
V ×1 at 0.9940 0.0123 0.9961; neighbours 2 O at 1.86–2.11 Å, 4 F at 1.89–2.03 Å
V ×1 at 0.9950 0.3327 0.3351; neighbours 6 F at 1.85–2.00 Å
V ×1 at 0.4898 0.1686 0.6669; neighbours 6 F at 1.83–1.99 Å
O ×1 at 0.7884 0.3010 0.9609; neighbours 2 V at 1.86–1.95 Å, 2 Li at 1.97–2.11 Å
O ×1 at 0.2314 0.6795 0.0197; neighbours 2 V at 1.69–2.11 Å, 2 Li at 2.17–2.43 Å
F ×1 at 0.1710 0.3206 0.7148; neighbours 1 Li at 1.95 Å, 2 V at 1.98–2.06 Å
F ×1 at 0.6403 0.4976 0.6507; neighbours 2 V at 1.92–2.06 Å, 1 Li at 2.18 Å
F ×1 at 0.1033 0.7028 0.5453; neighbours 2 Li at 1.81–1.87 Å, 1 V at 1.99 Å
F ×1 at 0.3605 0.4884 0.8820; neighbours 3 Li at 1.85–2.07 Å, 1 V at 2.03 Å
F ×1 at 0.3836 0.8475 0.2196; neighbours 1 Li at 1.81 Å, 1 V at 1.85 Å
F ×1 at 0.9134 0.9415 0.1134; neighbours 2 Li at 1.86–1.96 Å, 1 V at 1.89 Å
F ×1 at 0.6019 0.7998 0.4472; neighbours 2 Li at 1.88–1.98 Å, 1 V at 1.91 Å
F ×1 at 0.8648 0.6881 0.7888; neighbours 3 Li at 1.86–1.99 Å, 1 V at 2.07 Å
F ×1 at 0.1838 0.0151 0.3596; neighbours 2 V at 1.92 Å
F ×1 at 0.3264 0.8485 0.7112; neighbours 2 V at 1.95–2.12 Å, 2 Li at 1.97–2.33 Å
F ×1 at 0.3183 0.1788 0.0277; neighbours 2 V at 1.92–1.98 Å
F ×1 at 0.7062 0.8017 0.9546; neighbours 2 V at 2.02 Å, 2 Li at 2.07–2.18 Å
F ×1 at 0.6927 0.1486 0.2936; neighbours 1 Li at 1.94 Å, 2 V at 1.99 Å
F ×1 at 0.8137 0.0056 0.6306; neighbours 2 V at 1.96–2.04 Å, 1 Li at 2.07 Å
F ×1 at 0.0969 0.3713 0.2179; neighbours 2 Li at 1.85–1.96 Å, 1 V at 1.91 Å
F ×1 at 0.3673 0.2131 0.5576; neighbours 1 V at 1.83 Å, 1 Li at 1.87 Å
F ×1 at 0.1539 0.0047 0.8840; neighbours 2 Li at 1.82–1.91 Å, 1 V at 1.96 Å
F ×1 at 0.6396 0.1689 0.7822; neighbours 3 Li at 1.87–2.18 Å, 1 V at 1.99 Å
F ×1 at 0.6431 0.4588 0.1095; neighbours 1 Li at 1.82 Å, 1 V at 1.85 Å
F ×1 at 0.8696 0.2826 0.4458; neighbours 1 Li at 1.84 Å, 1 V at 1.85 Å
F ×1 at 0.3046 0.5140 0.3716; neighbours 1 Li at 1.96 Å, 2 V at 1.99 Å
F ×1 at 0.8132 0.6525 0.3067; neighbours 2 V at 1.92 Å
Volume 212.1 Å³ per formula unit, formation energy -3.068 eV/atom

### Sr13Mn8O30
Space group P-1 (No. 2), 51 atoms in the conventional cell
Cell: a = 6.751 Å, b = 9.639 Å, c = 10.393 Å, α = 90.58 °, β = 91.86 °, γ = 90.38 °
Sr ×2 at 0.0001 0.8167 0.4695; neighbours 8 O at 2.43–2.72 Å
Sr ×2 at 0.0000 0.6887 0.9684; neighbours 8 O at 2.38–2.68 Å
Sr ×2 at 0.8257 0.0047 0.1764; neighbours 10 O at 2.49–3.11 Å
Sr ×2 at 0.8301 0.4985 0.6771; neighbours 10 O at 2.48–3.16 Å
Sr ×2 at 0.6434 0.3491 0.2985; neighbours 10 O at 2.43–2.85 Å
Sr ×2 at 0.6434 0.1426 0.7922; neighbours 10 O at 2.45–2.96 Å
Sr ×1 at 0.5000 0.5000 0.0000; neighbours 10 O at 2.61–3.08 Å
Mn ×2 at 0.7819 0.6680 0.2206; neighbours 6 O at 1.82–2.01 Å, 1 Mn at 2.55 Å
Mn ×2 at 0.7828 0.8318 0.7232; neighbours 6 O at 1.80–2.10 Å, 1 Mn at 2.59 Å
Mn ×2 at 0.5833 0.6687 0.4249; neighbours 6 O at 1.83–1.97 Å, 1 Mn at 2.55 Å
Mn ×2 at 0.5769 0.8323 0.9292; neighbours 6 O at 1.81–2.01 Å, 1 Mn at 2.59 Å
O ×2 at 0.9726 0.2516 0.2813; neighbours 1 Mn at 1.84 Å, 5 Sr at 2.43–2.77 Å
O ×2 at 0.9686 0.2567 0.7825; neighbours 1 Mn at 1.83 Å, 5 Sr at 2.45–2.91 Å
O ×2 at 0.8429 0.5174 0.1222; neighbours 1 Mn at 1.82 Å, 5 Sr at 2.45–2.99 Å
O ×2 at 0.8366 0.5814 0.3842; neighbours 2 Mn at 1.93–1.97 Å, 4 Sr at 2.48–3.16 Å
O ×2 at 0.8692 0.9820 0.6400; neighbours 1 Mn at 1.80 Å, 4 Sr at 2.43–2.76 Å
O ×2 at 0.8404 0.9160 0.8880; neighbours 2 Mn at 1.91–2.01 Å, 4 Sr at 2.49–3.11 Å
O ×2 at 0.6903 0.7785 0.0873; neighbours 2 Mn at 1.85–1.87 Å, 4 Sr at 2.51–3.08 Å
O ×2 at 0.6838 0.8184 0.3369; neighbours 2 Mn at 1.85–2.01 Å, 3 Sr at 2.50–2.66 Å
O ×2 at 0.6600 0.2478 0.0410; neighbours 1 Mn at 1.81 Å, 5 Sr at 2.38–2.95 Å
O ×2 at 0.6904 0.7207 0.5846; neighbours 2 Mn at 1.85–1.87 Å, 3 Sr at 2.53–2.68 Å
O ×2 at 0.6798 0.6727 0.8415; neighbours 2 Mn at 1.93–2.10 Å, 4 Sr at 2.50–2.67 Å
O ×2 at 0.6738 0.2882 0.5438; neighbours 1 Mn at 1.83 Å, 4 Sr at 2.44–2.96 Å
O ×2 at 0.5103 0.5997 0.2522; neighbours 2 Mn at 1.96–1.98 Å, 4 Sr at 2.61–2.78 Å
O ×1 at 0.5000 0.5000 0.5000; neighbours 2 Mn at 1.90 Å, 4 Sr at 2.74–2.84 Å
O ×2 at 0.5112 0.8930 0.7610; neighbours 2 Mn at 1.89–1.98 Å, 3 Sr at 2.57–2.61 Å
O ×1 at 0.5000 0.0000 0.0000; neighbours 2 Mn at 1.85 Å, 4 Sr at 2.77–2.82 Å
Volume 675.9 Å³ per formula unit, formation energy -2.599 eV/atom

## Crystal structures (±0.7 kcal/mol per atom)

### LiCoS2
Space group R3m (No. 160), 12 atoms in the conventional cell
Cell: a = 3.373 Å, c = 18.527 Å
Li ×3; neighbours 4 S at 2.36–2.43 Å
Co ×3; neighbours 6 S at 2.26–2.30 Å
S ×3; neighbours 3 Co at 2.26 Å, 1 Li at 2.36 Å
S ×3; neighbours 3 Co at 2.30 Å, 3 Li at 2.43 Å
Volume 60.8 Å³ per formula unit, formation energy -78 kcal/mol
Same arrangement of atoms: AgCrS2

---

### RbAlSi3O8
Space group C2 (No. 5), 52 atoms in the conventional cell
Cell: a = 8.797 Å, b = 13.173 Å, c = 7.148 Å, β = 116.26 °
Rb ×4; neighbours 10 O at 2.91–3.30 Å
Al ×4; neighbours 4 O at 1.72–1.75 Å
Si ×4; neighbours 4 O at 1.59–1.63 Å
Si ×4; neighbours 4 O at 1.59–1.64 Å
Si ×4; neighbours 4 O at 1.59–1.64 Å
O ×4; neighbours 1 Si at 1.59 Å, 1 Al at 1.72 Å, 1 Rb at 3.11 Å
O ×4; neighbours 2 Si at 1.62 Å, 1 Rb at 3.15 Å
O ×2; neighbours 2 Si at 1.62 Å, 2 Rb at 3.05 Å
O ×2; neighbours 2 Si at 1.64 Å, 2 Rb at 3.12 Å
O ×4; neighbours 1 Si at 1.60 Å, 1 Al at 1.72 Å, 1 Rb at 2.91 Å
O ×4; neighbours 2 Si at 1.63 Å, 1 Rb at 3.18 Å
O ×4; neighbours 1 Si at 1.59 Å, 1 Al at 1.74 Å, 2 Rb at 2.91–3.22 Å
O ×4; neighbours 2 Si at 1.62–1.64 Å, 1 Rb at 3.30 Å
O ×4; neighbours 1 Si at 1.59 Å, 1 Al at 1.75 Å, 1 Rb at 3.03 Å
Volume 185.7 Å³ per formula unit, formation energy -959 kcal/mol

---

### MgLaS3
Space group P-1 (No. 2), 10 atoms in the conventional cell
Cell: a = 6.080 Å, b = 6.800 Å, c = 7.593 Å, α = 115.05 °, β = 101.14 °, γ = 103.25 °
La ×2; neighbours 7 S at 2.80–3.08 Å
Mg ×2; neighbours 5 S at 2.45–2.60 Å
S ×2; neighbours 1 Mg at 2.51 Å, 3 La at 2.96–3.08 Å
S ×2; neighbours 2 Mg at 2.49–2.60 Å, 2 La at 2.96 Å
S ×2; neighbours 2 Mg at 2.45 Å, 2 La at 2.80–2.89 Å
Volume 130.7 Å³ per formula unit, formation energy -180 kcal/mol